## Crystal structures (calculated, ±0.05 eV/atom)

YbPt
Space group Pnma (No. 62), 8 atoms in the conventional cell
Cell: a = 6.931 Å, b = 4.370 Å, c = 5.524 Å
Yb ×4 at 0.6804 0.2500 0.6390; neighbours 7 Pt at 2.86–2.99 Å, 10 Yb at 3.65–4.37 Å
Pt ×4 at 0.9581 0.7500 0.6522; neighbours 2 Pt at 2.82 Å, 7 Yb at 2.86–2.99 Å
Volume 41.8 Å³ per formula unit, formation energy -0.945 eV/atom

Yb5Pt3
Space group P6_3/mcm (No. 193), 16 atoms in the conventional cell
Cell: a = 8.409 Å, c = 6.145 Å
Yb ×4 at 0.3333 0.6667 0.5000; neighbours 6 Pt at 3.02 Å, 8 Yb at 3.07–3.50 Å
Yb ×6 at 0.7382 0.0000 0.2500; neighbours 5 Pt at 2.89–3.26 Å, 10 Yb at 3.50–3.81 Å
Pt ×6 at 0.3898 0.0000 0.2500; neighbours 9 Yb at 2.89–3.26 Å
Volume 188.2 Å³ per formula unit, formation energy -0.804 eV/atom
Same arrangement of atoms: Tm5Ga3, Dy5Tl3, Er5Sb3, Ce5Sb3